Polymorphs of NaCrS2O8 (calculated, ±8 kJ/mol)

a) Pnma, 142.5 Å³ per formula unit, relative energy 34.2 kJ/mol
   Na: 6 O at 2.29–2.68 Å
   Cr: 6 O at 1.94–1.97 Å
   S: 4 O at 1.43–1.48 Å
   O: 1 S at 1.43–1.48 Å, 0 to 3 Na at 2.29–2.68 Å, 0 to 1 Cr at 1.94–1.97 Å
b) C2/m, 141.5 Å³ per formula unit, relative energy 0.0 kJ/mol
   Na: 6 O at 2.37–2.49 Å
   Cr: 6 O at 1.94–1.98 Å
   S: 4 O at 1.43–1.49 Å
   O: 1 S at 1.43–1.49 Å, 0 to 1 Na at 2.37–2.49 Å, 0 to 1 Cr at 1.94–1.98 Å

Polymorphs of NaCu2O2 (±0.8 kcal/mol)

a) Pnma, 58.6 Å³ per formula unit, energy above the lowest 0.0 kcal/mol; a = 6.165 Å, b = 2.923 Å, c = 13.012 Å
   Na (0.356, 0.250, 0.422): 5 O at 2.30–2.36 Å
   Cu (0.868, 0.250, 0.393): 4 O at 1.96–1.98 Å
   Cu (0.386, 0.250, 0.744): 2 O at 1.84 Å
   O (0.349, 0.250, 0.602): 3 Cu at 1.85–1.98 Å, 3 Na at 2.34 Å
   O (0.920, 0.250, 0.616): 3 Cu at 1.84–1.96 Å, 2 Na at 2.30 Å
b) P4_2/nmc, 58.0 Å³ per formula unit, energy above the lowest 0.9 kcal/mol; a = 5.981 Å, c = 12.979 Å; origin choice 2
   Na (0.509, 0.750, 0.827): 5 O at 2.27–2.35 Å
   Cu (0.502, 0.250, 0.856): 4 O at 1.97–1.99 Å
   Cu (0.502, 0.250, 0.495): 2 O at 1.84 Å
   O (0.532, 0.750, 0.647): 3 Cu at 1.85–1.99 Å, 3 Na at 2.32–2.35 Å
   O (0.533, 0.250, 0.636): 3 Cu at 1.84–1.97 Å, 2 Na at 2.27 Å

Polymorphs of NaCu3O2 (±7 meV/atom)

1) Ibam, 77.0 Å³ per formula unit, energy above the lowest 0 meV/atom; a = 5.888 Å, b = 9.480 Å, c = 5.518 Å
   Na (0.000, 0.000, 0.250): 4 O at 2.29 Å
   Cu (0.000, 0.500, 0.000): 2 O at 1.88 Å
   Cu (0.750, 0.750, 0.250): 2 O at 1.86 Å
   O (0.756, 0.881, 0.000): 3 Cu at 1.86–1.88 Å, 2 Na at 2.29 Å
2) Pbca, 90.6 Å³ per formula unit, energy above the lowest 28 meV/atom; a = 7.258 Å, b = 13.120 Å, c = 7.615 Å
   Na (0.914, 0.923, 0.366): 4 O at 2.27–2.68 Å
   Cu (0.857, 0.893, 0.999): 2 O at 1.83–1.86 Å, 1 Cu at 2.44 Å
   Cu (0.140, 0.888, 0.826): 2 O at 1.85–1.87 Å, 1 Cu at 2.44 Å
   Cu (0.108, 0.756, 0.577): 2 O at 1.84–1.86 Å
   O (0.102, 0.884, 0.070): 3 Cu at 1.84–1.87 Å, 2 Na at 2.37–2.68 Å
   O (0.121, 0.897, 0.585): 3 Cu at 1.83–1.86 Å, 2 Na at 2.27–2.40 Å

Polymorphs of NaCuN (±0.5 kcal/mol)

1) P2_1/c, 45.3 Å³ per formula unit, relative energy 0.0 kcal/mol
   Na: 3 N at 2.45–2.50 Å
   Cu: 3 N at 1.83–2.09 Å
   N: 3 Cu at 1.83–2.09 Å, 3 Na at 2.45–2.50 Å

2) P6_3mc, 40.2 Å³ per formula unit, relative energy 5.2 kcal/mol
   Na: 4 N at 2.50–2.61 Å
   Cu: 3 N at 1.91 Å
   N: 3 Cu at 1.91 Å, 4 Na at 2.50–2.61 Å

3) P-6m2, 38.8 Å³ per formula unit, relative energy 4.5 kcal/mol
   Na: 6 N at 2.81 Å
   Cu: 3 N at 1.90 Å
   N: 3 Cu at 1.90 Å, 6 Na at 2.81 Å